# Relaxed crystal structures (computed, ±0.7 kcal/mol per atom)

FeBO3
Space group R-3c (No. 167), 30 atoms in the conventional cell
Cell: a = 4.610 Å, c = 14.390 Å
Fe ×6 at 0.3333 0.6667 0.1667
B ×6 at 0.6667 0.3333 0.0833
O ×18 at 0.6667 0.0348 0.0833
Volume 44.1 Å³ per formula unit, formation energy -256 kcal/mol
Same arrangement of atoms: ZnCO3, CrBO3, CoCO3, VBO3

---

Na6Hf2Zr2Si5SO24
Space group P1 (No. 1), 120 atoms in the conventional cell
Cell: a = 9.057 Å, b = 9.060 Å, c = 22.294 Å, α = 89.69 °, β = 89.89 °, γ = 60.03 °
Na: neighbours 6 to 8 O at 2.30–3.03 Å
Hf: neighbours 6 O at 1.95–2.33 Å
Zr: neighbours 6 O at 1.96–2.35 Å
Si: neighbours 4 O at 1.60–1.64 Å
S: neighbours 4 O at 1.45–1.48 Å
O: neighbours 0 to 1 Si at 1.60–1.64 Å, 0 to 1 Hf at 1.95–2.33 Å, 0 to 3 Na at 2.30–3.03 Å, 0 to 1 Zr at 1.96–2.35 Å, 0 to 1 S at 1.45–1.48 Å
Volume 528.3 Å³ per formula unit, formation energy -2770 kcal/mol

---

MgCuP2O7
Space group P2_1/c (No. 14), 44 atoms in the conventional cell
Cell: a = 6.862 Å, b = 8.196 Å, c = 9.000 Å, β = 112.67 °
Mg ×4 at 0.7367 0.9317 0.6091
Cu ×4 at 0.2136 0.0585 0.8407
P ×4 at 0.4468 0.7700 0.2616
P ×4 at 0.9578 0.2751 0.5282
O ×4 at 0.7453 0.3364 0.3920
O ×4 at 0.4838 0.5971 0.8858
O ×4 at 0.0050 0.4113 0.6529
O ×4 at 0.6058 0.1079 0.1877
O ×4 at 0.9280 0.1119 0.5920
O ×4 at 0.1218 0.2337 0.9522
O ×4 at 0.6280 0.7399 0.7028
Volume 116.8 Å³ per formula unit, formation energy -623 kcal/mol